# SrMg6FeO8 polymorphs (calculated, ±2 kcal/mol)

A) P4/mmm, 168.4 Å³ per formula unit, relative energy 0.0 kcal/mol
   Sr: 6 O at 2.21–2.35 Å
   Mg: 6 O at 1.95–2.23 Å
   Fe: 6 O at 2.17–2.21 Å
   O: 2 to 6 Mg at 1.95–2.23 Å, 0 to 2 Fe at 2.17–2.21 Å, 0 to 2 Sr at 2.21–2.35 Å

B) P4/mmm, 169.6 Å³ per formula unit, relative energy 4.2 kcal/mol
   Sr: 6 O at 2.22–2.33 Å
   Mg: 6 O at 2.05–2.24 Å
   Fe: 6 O at 1.96–2.22 Å
   O: 0 to 2 Fe at 1.96–2.22 Å, 4 to 6 Mg at 2.05–2.24 Å, 0 to 2 Sr at 2.22–2.33 Å

# Sr2Fe2O5 polymorphs (±7 meV/atom)

A) Ima2, 120.2 Å³ per formula unit, relative energy 0 meV/atom; a = 15.465 Å, b = 5.656 Å, c = 5.497 Å
   Sr: 9 O at 2.45–3.24 Å
   Fe: 4 to 6 O at 1.85–2.18 Å
   O: 2 Fe at 1.85–2.18 Å, 2 to 4 Sr at 2.45–3.24 Å
B) Fmmm, 120.9 Å³ per formula unit, relative energy 24 meV/atom; a = 7.766 Å, b = 7.921 Å, c = 15.720 Å
   Sr: 9 O at 2.37–3.02 Å
   Fe: 4 to 6 O at 1.86–2.21 Å
   O: 2 Fe at 1.86–2.21 Å, 2 to 4 Sr at 2.37–3.02 Å
C) Pbcm, 120.2 Å³ per formula unit, relative energy 0 meV/atom; a = 5.498 Å, b = 11.308 Å, c = 15.473 Å
   Sr: 9 O at 2.45–3.23 Å
   Fe: 4 to 6 O at 1.85–2.18 Å
   O: 2 Fe at 1.85–2.18 Å, 2 to 4 Sr at 2.45–3.23 Å

# SrMg14Fe polymorphs (±10 kJ/mol)

a) Amm2, 375.6 Å³ per formula unit, relative energy 0.0 kJ/mol; a = 10.348 Å, b = 6.307 Å, c = 11.510 Å
   Sr: 2 Fe at 3.18 Å, 14 Mg at 3.26–4.18 Å
   Mg: 8 to 12 Mg at 3.05–3.45 Å, 0 to 1 Fe at 2.88–3.14 Å, 0 to 2 Sr at 3.26–4.18 Å
   Fe: 8 Mg at 2.88–3.14 Å, 2 Sr at 3.18 Å
b) P-6m2, 376.2 Å³ per formula unit, relative energy 12.6 kJ/mol; a = 6.493 Å, c = 10.303 Å
   Sr: 12 Mg at 3.25–3.36 Å
   Mg: 10 to 12 Mg at 3.03–3.40 Å, 0 to 2 Fe at 2.99–3.25 Å, 0 to 2 Sr at 3.25–3.36 Å
   Fe: 12 Mg at 2.99–3.25 Å

# Sr4MgFe4O10 polymorphs (±7 meV/atom)

a) P1, 255.8 Å³ per formula unit, relative energy 17 meV/atom
   Sr: 7 to 8 O at 2.36–3.17 Å
   Mg: 5 O at 2.00–2.13 Å
   Fe: 3 to 5 O at 1.85–2.23 Å
   O: 1 to 2 Fe at 1.85–2.23 Å, 0 to 1 Mg at 2.00–2.13 Å, 2 to 4 Sr at 2.36–3.17 Å

b) Cm, 249.0 Å³ per formula unit, relative energy 0 meV/atom
   Sr: 9 O at 2.48–3.07 Å
   Mg: 4 O at 1.99–2.06 Å
   Fe: 4 to 5 O at 1.91–2.10 Å, 0 to 1 Fe at 2.60 Å
   O: 1 to 2 Fe at 1.91–2.10 Å, 2 to 4 Sr at 2.48–3.07 Å, 0 to 1 Mg at 1.99–2.06 Å